## Crystal structures (calculated, ±0.05 eV/atom)

### Li3FeP2O8
Space group P2_1 (No. 4), 56 atoms in the conventional cell
Cell: a = 8.060 Å, b = 10.181 Å, c = 8.143 Å, β = 105.43 °
Li ×2 at 0.6046 0.3360 0.3469
Li ×2 at 0.4053 0.6673 0.1670
Li ×2 at 0.3551 0.1579 0.0940
Li ×2 at 0.5489 0.4205 0.0354
Li ×2 at 0.6450 0.8477 0.4144
Li ×2 at 0.1770 0.6463 0.4126
Fe ×2 at 0.9119 0.8381 0.1610
Fe ×2 at 0.9038 0.6622 0.6612
P ×2 at 0.7664 0.9102 0.7948
P ×2 at 0.2285 0.0955 0.7085
P ×2 at 0.2815 0.5869 0.7884
P ×2 at 0.2993 0.9104 0.2860
O ×2 at 0.3192 0.6549 0.6385
O ×2 at 0.7289 0.4556 0.2426
O ×2 at 0.3859 0.3428 0.1605
O ×2 at 0.2449 0.0578 0.2491
O ×2 at 0.7580 0.9373 0.2536
O ×2 at 0.6298 0.6725 0.3360
O ×2 at 0.2611 0.5516 0.2542
O ×2 at 0.9365 0.6096 0.4483
O ×2 at 0.1344 0.8361 0.3073
O ×2 at 0.1902 0.3319 0.3546
O ×2 at 0.4346 0.8975 0.4521
O ×2 at 0.0748 0.3917 0.0497
O ×2 at 0.6441 0.3556 0.8619
O ×2 at 0.1141 0.6417 0.8227
O ×2 at 0.1778 0.1668 0.8602
O ×2 at 0.4315 0.5956 0.9484
Volume 161.0 Å³ per formula unit, formation energy -2.457 eV/atom

### KMgInMo3O12
Space group R3c (No. 161), 108 atoms in the conventional cell
Cell: a = 9.488 Å, c = 24.420 Å
K ×6 at 0.3333 0.6667 0.1673
Mg ×6 at 0.0000 0.0000 0.1428
In ×6 at 0.3333 0.6667 0.0241
Mo ×18 at 0.6734 0.6217 0.0826
O ×18 at 0.6437 0.5043 0.1422
O ×18 at 0.8494 0.8121 0.0896
O ×18 at 0.1480 0.4986 0.0772
O ×18 at 0.8320 0.3064 0.0248
Volume 317.3 Å³ per formula unit, formation energy -2.180 eV/atom

### BaMg30NbO32
Space group P4/mmm (No. 123), 64 atoms in the conventional cell
Cell: a = 8.516 Å, c = 8.630 Å
Ba ×1 at 0.0000 0.0000 0.0000
Mg ×2 at 0.0000 0.5000 0.0000
Mg ×2 at 0.0000 0.5000 0.5000
Mg ×1 at 0.5000 0.5000 0.0000
Mg ×1 at 0.5000 0.5000 0.5000
Mg ×8 at 0.0000 0.2589 0.2544
Mg ×8 at 0.5000 0.2511 0.2506
Mg ×4 at 0.2572 0.2572 0.0000
Mg ×4 at 0.2529 0.2529 0.5000
Nb ×1 at 0.0000 0.0000 0.5000
O ×4 at 0.2794 0.0000 0.0000
O ×4 at 0.2631 0.0000 0.5000
O ×4 at 0.2559 0.5000 0.0000
O ×4 at 0.2526 0.5000 0.5000
O ×8 at 0.2496 0.2496 0.2501
O ×2 at 0.0000 0.0000 0.2638
O ×4 at 0.0000 0.5000 0.2550
O ×2 at 0.5000 0.5000 0.2514
Volume 625.9 Å³ per formula unit, formation energy -2.944 eV/atom

### La2Co7
Space group R-3m (No. 166), 54 atoms in the conventional cell
Cell: a = 5.113 Å, c = 36.670 Å
La ×6 at 0.6667 0.3333 0.2817
La ×6 at 0.6667 0.3333 0.1847
Co ×3 at 0.3333 0.6667 0.1667
Co ×6 at 0.6667 0.3333 0.0547
Co ×6 at 0.3333 0.6667 0.2801
Co ×9 at 0.1667 0.3333 0.3333
Co ×18 at 0.6611 0.8306 0.2261
Volume 138.4 Å³ per formula unit, formation energy -0.012 eV/atom

### Li4Cr7P6O24
Space group Cm (No. 8), 82 atoms in the conventional cell
Cell: a = 11.466 Å, b = 13.426 Å, c = 6.393 Å, β = 104.78 °
Li ×2 at 0.2092 0.0000 0.5030
Li ×4 at 0.5198 0.1116 0.5009
Li ×2 at 0.8145 0.0000 0.5386
Cr ×4 at 0.3395 0.3139 0.1862
Cr ×4 at 0.5024 0.1184 0.9916
Cr ×2 at 0.0093 0.0000 0.0024
Cr ×4 at 0.6768 0.3065 0.8248
P ×4 at 0.4116 0.3038 0.7132
P ×2 at 0.3384 0.0000 0.0996
P ×2 at 0.6923 0.0000 0.8807
P ×4 at 0.6069 0.3056 0.3002
O ×4 at 0.3245 0.9082 0.9511
O ×2 at 0.2620 0.0000 0.2557
O ×4 at 0.3290 0.2894 0.8664
O ×4 at 0.5142 0.6191 0.7989
O ×4 at 0.4767 0.2032 0.7096
O ×2 at 0.4786 0.0000 0.2093
O ×2 at 0.5916 0.0000 0.6699
O ×4 at 0.5084 0.6137 0.2125
O ×4 at 0.5357 0.7904 0.3036
O ×4 at 0.1798 0.8425 0.5208
O ×2 at 0.8147 0.0000 0.8324
O ×4 at 0.6909 0.2883 0.1494
O ×4 at 0.6775 0.0920 0.0177
O ×4 at 0.8387 0.8434 0.4948
Volume 475.8 Å³ per formula unit, formation energy -2.355 eV/atom

### Mg9Sn5
Space group R-3 (No. 148), 84 atoms in the conventional cell
Cell: a = 13.122 Å, c = 13.266 Å
Mg ×18 at 0.7623 0.8351 0.5816
Mg ×18 at 0.2247 0.1471 0.7486
Mg ×18 at 0.0942 0.5056 0.5828
Sn ×6 at 0.0000 0.0000 0.1326
Sn ×6 at 0.0000 0.0000 0.3676
Sn ×18 at 0.6664 0.9954 0.5835
Volume 329.7 Å³ per formula unit, formation energy -0.239 eV/atom